Relaxed crystal structures (calculated, from a machine-learned potential, ±0.05 eV per atom)

CaTe
Space group Fm-3m (No. 225), 8 atoms in the conventional cell
Cell: a = 6.326 Å
Ca ×4 at 0.0000 0.5000 0.5000; neighbours 6 Te at 3.16 Å
Te ×4 at 0.5000 0.0000 0.0000; neighbours 6 Ca at 3.16 Å
Volume 63.3 Å³ per formula unit, formation energy -3.79 eV per formula unit
Same arrangement of atoms: YSe, AgI, AuN, PaO

Cs2GdAuCl6
Space group Fm-3m (No. 225), 40 atoms in the conventional cell
Cell: a = 10.683 Å
Cs ×8 at 0.7500 0.2500 0.2500; neighbours 12 Cl at 3.78 Å
Gd ×4 at 0.0000 0.5000 0.5000; neighbours 6 Cl at 2.64 Å
Au ×4 at 0.5000 0.0000 0.0000; neighbours 6 Cl at 2.70 Å
Cl ×24 at 0.2471 0.0000 0.0000; neighbours 1 Gd at 2.64 Å, 1 Au at 2.70 Å, 4 Cs at 3.78 Å
Volume 304.8 Å³ per formula unit, formation energy -19.81 eV per formula unit
Same arrangement of atoms: TbEu2TaO6, Ba2MgUO6, Rb2TlNiF6, K2AgBiF6

DyCoSi
Space group Pnma (No. 62), 12 atoms in the conventional cell
Cell: a = 6.847 Å, b = 4.143 Å, c = 6.997 Å
Dy ×4 at 0.9879 0.7500 0.6900; neighbours 6 Co at 2.84–3.37 Å, 6 Si at 2.90–3.16 Å, 6 Dy at 3.37–4.14 Å
Co ×4 at 0.3538 0.2500 0.5650; neighbours 4 Si at 2.37–2.55 Å, 6 Dy at 2.84–3.37 Å, 2 Co at 3.02 Å
Si ×4 at 0.3024 0.7500 0.3957; neighbours 4 Co at 2.37–2.55 Å, 6 Dy at 2.90–3.16 Å
Volume 49.6 Å³ per formula unit, formation energy -2.24 eV per formula unit

Mg3P2O8
Space group P2_1/c (No. 14), 26 atoms in the conventional cell
Cell: a = 5.065 Å, b = 8.178 Å, c = 8.806 Å, β = 120.92 °
Mg ×4 at 0.4877 0.8566 0.8921; neighbours 5 O at 1.96–2.11 Å
Mg ×2 at 0.5000 0.5000 0.0000; neighbours 6 O at 2.03–2.15 Å
P ×4 at 0.8368 0.8049 0.3010; neighbours 4 O at 1.52–1.54 Å
O ×4 at 0.6923 0.5753 0.6449; neighbours 1 P at 1.53 Å, 2 Mg at 1.96–1.99 Å
O ×4 at 0.6829 0.8645 0.7394; neighbours 1 P at 1.54 Å, 2 Mg at 2.04–2.13 Å
O ×4 at 0.1832 0.6987 0.8768; neighbours 1 P at 1.52 Å, 2 Mg at 1.96–2.15 Å
O ×4 at 0.7601 0.8550 0.4416; neighbours 1 P at 1.53 Å, 2 Mg at 2.03–2.11 Å
Volume 156.4 Å³ per formula unit, formation energy -39.07 eV per formula unit